MgSc2Mn4O10 polymorphs (computed, machine-learned potential, ±3 kcal/mol)

1) P1, 199.2 Å³ per formula unit, energy above the lowest 2.6 kcal/mol
   Mg: 5 O at 1.97–2.17 Å
   Sc: 6 O at 1.99–2.73 Å
   Mn: 5 to 6 O at 1.81–2.29 Å
   O: 1 to 3 Mn at 1.81–2.29 Å, 1 to 2 Sc at 1.99–2.73 Å, 0 to 2 Mg at 1.97–2.17 Å

2) Cm, 202.0 Å³ per formula unit, energy above the lowest 0.0 kcal/mol
   Mg: 5 O at 1.95–2.07 Å
   Sc: 6 O at 2.01–2.26 Å
   Mn: 5 to 6 O at 1.84–2.53 Å
   O: 1 to 3 Mn at 1.84–2.53 Å, 1 to 2 Sc at 2.01–2.26 Å, 0 to 2 Mg at 1.95–2.07 Å

Crystal structures (±0.05 eV/atom)

LiScMo3O8
Space group P3m1 (No. 156), 13 atoms in the conventional cell
Cell: a = 5.703 Å, c = 4.930 Å
Li ×1 at 0.3333 0.6667 0.3030
Sc ×1 at 0.6667 0.3333 0.2746
Mo ×3 at 0.7065 0.8532 0.7483
O ×1 at 0.3333 0.6667 0.9427
O ×3 at 0.8326 0.6651 0.9886
O ×1 at 0.0000 0.0000 0.4645
O ×3 at 0.4942 0.9884 0.5176
Volume 138.9 Å³ per formula unit, formation energy -2.493 eV/atom

HTeO3
Space group Pc (No. 7), 40 atoms in the conventional cell
Cell: a = 4.736 Å, b = 8.070 Å, c = 11.859 Å, β = 91.97 °
Te ×2 at 0.0169 0.6927 0.3857
Te ×2 at 0.5160 0.7750 0.6077
Te ×2 at 0.1190 0.6083 0.0788
Te ×2 at 0.6720 0.9202 0.9273
H ×2 at 0.7885 0.6369 0.7598
H ×2 at 0.4856 0.7909 0.1414
H ×2 at 0.5579 0.6103 0.2941
H ×2 at 0.1168 0.8585 0.7151
O ×2 at 0.2513 0.7050 0.2657
O ×2 at 0.7832 0.7535 0.7332
O ×2 at 0.4753 0.7237 0.0728
O ×2 at 0.0034 0.8084 0.9588
O ×2 at 0.3279 0.5826 0.6515
O ×2 at 0.8223 0.8941 0.3460
O ×2 at 0.7785 0.6507 0.5165
O ×2 at 0.2762 0.8258 0.4780
O ×2 at 0.2060 0.4939 0.4367
O ×2 at 0.7174 0.9714 0.5719
O ×2 at 0.7536 0.5640 0.2974
O ×2 at 0.2980 0.9117 0.7010
Volume 56.6 Å³ per formula unit, formation energy -1.066 eV/atom

NbCo2
Space group P6_3/mmc (No. 194), 12 atoms in the conventional cell
Cell: a = 4.766 Å, c = 7.748 Å
Nb ×4 at 0.3333 0.6667 0.4358
Co ×2 at 0.0000 0.0000 0.5000
Co ×6 at 0.8312 0.1688 0.2500
Volume 38.1 Å³ per formula unit, formation energy -0.178 eV/atom
Same arrangement of atoms: TiCr2, KNa2, HfTc2, HoOs2

Nb2MoRu
Space group Fm-3m (No. 225), 16 atoms in the conventional cell
Cell: a = 6.350 Å
Nb ×8 at 0.7500 0.2500 0.2500
Mo ×4 at 0.0000 0.0000 0.0000
Ru ×4 at 0.0000 0.0000 0.5000
Volume 64.0 Å³ per formula unit, formation energy -0.269 eV/atom
Same arrangement of atoms: Rh2CdSn, Sc2RhZn, TiCo2Sn, Ti2MnIr

Bond lengths by coordination number

Sc–N: neighbours 6; average length, median 2.21 Å; average length, middle 80% 2.13–2.30 Å; crystals 17; example Cu3ScN3. Ti–N: neighbours 6; average length, median 2.11 Å; average length, middle 80% 2.05–2.16 Å; crystals 32; example HfTiN2. V–N: neighbours 6; average length, median 2.11 Å; average length, middle 80% 2.07–2.20 Å; crystals 11; example NbVN2. Cr–N: neighbours 6; average length, median 2.07 Å; average length, middle 80% 2.01–2.08 Å; crystals 27; example NiCrN2. Mn–N: neighbours 6; average length, median 2.21 Å; average length, middle 80% 1.97–2.29 Å; crystals 48; example MnH18Sb2N6Se4. Fe–N: neighbours 6; average length, median 2.06 Å; average length, middle 80% 1.92–2.17 Å; crystals 19; example FeCN2. Co–N: neighbours 6; average length, median 1.96 Å; average length, middle 80% 1.94–2.13 Å; crystals 80; example K2NaCoN6O12. Ni–N: neighbours 6; average length, median 2.07 Å; average length, middle 80% 1.97–2.13 Å; crystals 37; example NiVN2. Zn–N: neighbours 6; average length, median 2.15 Å; average length, middle 80% 2.13–2.19 Å; crystals 13; example ZnH8N10.

Solid-state reactions, energies at 0 K

2 ScN + Lu2O3 -> Sc2O3 + 2 LuN
Formation energies (kJ/mol): ScN -412.1; Lu2O3 -1917.4; Sc2O3 -1922.5; LuN -386.6.
ΔE = 1×(-1922.5) + 2×(-386.6) − 2×(-412.1) − 1×(-1917.4) ≈ 46 ± 30 kJ/mol

2 LiCl + CdTe -> Li2Te + CdCl2
Formation energies (kJ/mol): LiCl -410; CdTe -103; Li2Te -348; CdCl2 -394.
ΔE = 1×(-348) + 1×(-394) − 2×(-410) − 1×(-103) = 181 ± 17 kJ/mol

3 ZnCl2 + La2O3 -> 3 ZnO + 2 LaCl3
Formation energies (kJ/mol): ZnCl2 -420; La2O3 -1792; ZnO -352; LaCl3 -1076.
ΔE = 3×(-352) + 2×(-1076) − 3×(-420) − 1×(-1792) = -156 ± 20 kJ/mol

Bond lengths by coordination number

bond: Sc–N, Y–N, La–N
neighbours: 6, 6, 6
average length, median (Å): 2.21, 2.39, 2.60
average length, middle 80% (Å): 2.13–2.30, 2.32–2.45, 2.45–2.69
crystals: 17, 25, 17
example: Sc4Zr3N8, K3YN6, La4B2N5

Solid-state reactions, energies at 0 K

4 ScN + 3 HfO2 = 2 Sc2O3 + Hf3N4
Formation energies (kJ/mol): ScN -412.1; HfO2 -1122.2; Sc2O3 -1922.5; Hf3N4 -1191.0.
ΔE = 2×(-1922.5) + 1×(-1191.0) − 4×(-412.1) − 3×(-1122.2) ≈ -21 ± 60 kJ/mol

3 CdO + Ga2Te3 = 3 CdTe + Ga2O3
Formation energies (kJ/mol): CdO -256.8; Ga2Te3 -197.2; CdTe -102.5; Ga2O3 -1098.8.
ΔE = 3×(-102.5) + 1×(-1098.8) − 3×(-256.8) − 1×(-197.2) ≈ -439 ± 30 kJ/mol

2 Al2Te3 + Hf3N4 = 4 AlN + 3 HfTe2
Formation energies (kJ/mol): Al2Te3 -272.8; Hf3N4 -1191.0; AlN -314.6; HfTe2 -286.6.
ΔE = 4×(-314.6) + 3×(-286.6) − 2×(-272.8) − 1×(-1191.0) ≈ -382 ± 60 kJ/mol

3 SrS + 2 AlI3 = 3 SrI2 + Al2S3
Formation energies (kJ/mol): SrS -479.6; AlI3 -302.9; SrI2 -567.8; Al2S3 -638.2.
ΔE = 3×(-567.8) + 1×(-638.2) − 3×(-479.6) − 2×(-302.9) ≈ -297 ± 30 kJ/mol

3 CaS + 2 YBr3 = 3 CaBr2 + Y2S3
Formation energies (kJ/mol): CaS -475.2; YBr3 -834.0; CaBr2 -671.8; Y2S3 -1175.5.
ΔE = 3×(-671.8) + 1×(-1175.5) − 3×(-475.2) − 2×(-834.0) ≈ -97 ± 30 kJ/mol

NaF + CsCl = NaCl + CsF
Formation energies (kJ/mol): NaF -576; CsCl -444; NaCl -413; CsF -555.
ΔE = 1×(-413) + 1×(-555) − 1×(-576) − 1×(-444) = 52 ± 3 kJ/mol

ScN3F6 polymorphs (±1.5 kcal/mol)

a) P1, 154.7 Å³ per formula unit, energy above the lowest 104.7 kcal/mol
   Sc: 5 F at 1.84–2.31 Å
   N: 0 to 1 N at 1.20 Å, 1 F at 1.30–1.46 Å
   F: 0 to 1 N at 1.30–1.46 Å, 0 to 2 Sc at 1.84–2.31 Å

b) P1, 157.7 Å³ per formula unit, energy above the lowest 0.0 kcal/mol
   Sc: 5 F at 1.85–2.44 Å, 1 N at 2.51 Å
   N: 0 to 3 F at 1.34–1.43 Å, 0 to 1 N at 1.10 Å, 0 to 1 Sc at 2.51 Å
   F: 0 to 1 N at 1.34–1.43 Å, 0 to 2 Sc at 1.85–2.44 Å

c) P1, 153.5 Å³ per formula unit, energy above the lowest 13.5 kcal/mol
   Sc: 6 F at 1.83–2.55 Å
   N: 0 to 3 F at 1.32–1.42 Å, 0 to 1 N at 1.10 Å
   F: 0 to 2 Sc at 1.83–2.55 Å, 0 to 1 N at 1.32–1.42 Å

d) P1, 148.6 Å³ per formula unit, energy above the lowest 84.5 kcal/mol
   Sc: 6 F at 1.83–2.48 Å
   N: 0 to 1 N at 1.21 Å, 1 F at 1.31–1.43 Å
   F: 0 to 2 Sc at 1.83–2.48 Å, 0 to 1 N at 1.31–1.43 Å

e) P1, 161.1 Å³ per formula unit, energy above the lowest 2.8 kcal/mol
   Sc: 6 F at 1.85–2.49 Å
   N: 0 to 3 F at 1.32–1.41 Å, 0 to 1 N at 1.10 Å
   F: 0 to 1 N at 1.32–1.41 Å, 0 to 2 Sc at 1.85–2.49 Å

f) P1, 180.8 Å³ per formula unit, energy above the lowest 2.6 kcal/mol
   Sc: 5 F at 1.84–2.44 Å, 1 N at 2.53 Å
   N: 0 to 3 F at 1.34–1.43 Å, 0 to 1 N at 1.10 Å, 0 to 1 Sc at 2.53 Å
   F: 0 to 2 Sc at 1.84–2.44 Å, 0 to 1 N at 1.34–1.43 Å

Bond lengths by coordination number

bond: Sc(III)–N, V(III)–N, Cr(III)–N, Mn(III)–N, Fe(III)–N, Co(III)–N, Ni(III)–N
neighbours: 4, 4, 4, 4, 4, 4, 4
average length, median (Å): 2.11, 2.00, 1.94, 1.98, 1.96, 1.92, 1.91
average length, middle 80% (Å): 2.09–2.14, 1.95–2.04, 1.88–1.97, 1.83–1.98, 1.96–1.98, 1.84–1.94, 1.88–1.94
crystals: 12, 4, 10, 5, 11, 9, 11
example: Ba3Sc2N4, AlVN2, Y2CrN3, MnAl2N3, Na3FeN2, CoAlN2, NiN